# Relaxed crystal structure (calculated, machine-learned potential, ±0.03 eV per atom)

MgZn2V3O8
Space group C2/m (No. 12), 28 atoms in the conventional cell
Cell: a = 10.143 Å, b = 5.900 Å, c = 5.943 Å, β = 124.90 °
Mg ×2 at 0.5000 0.5000 0.0000
V ×4 at 0.7500 0.2500 0.5000
V ×2 at 0.0000 0.0000 0.5000
Zn ×4 at 0.1249 0.5000 0.8681
O ×4 at 0.2375 0.0000 0.7255
O ×4 at 0.7438 0.5000 0.2749
O ×8 at 0.9888 0.7721 0.7267
Volume 145.8 Å³ per formula unit, formation energy -34.48 eV per formula unit

* * *

# Relaxed crystal structures (±0.07 eV/atom)

### MgMn2S4
Space group P2/m (No. 10), 7 atoms in the conventional cell
Cell: a = 6.023 Å, b = 3.399 Å, c = 6.321 Å, β = 91.77 °
Mg ×1 at 0.5000 0.0000 0.0000
Mn ×1 at 0.5000 0.5000 0.5000
Mn ×1 at 0.0000 0.0000 0.0000
S ×2 at 0.7878 0.5000 0.1614
S ×2 at 0.2926 0.0000 0.3338
Volume 129.3 Å³ per formula unit, formation energy -1.010 eV/atom

---

### K3Os
Space group Fm-3m (No. 225), 16 atoms in the conventional cell
Cell: a = 8.375 Å
K ×8 at 0.7500 0.2500 0.2500
K ×4 at 0.0000 0.0000 0.0000
Os ×4 at 0.0000 0.0000 0.5000
Volume 146.9 Å³ per formula unit, formation energy 1.413 eV/atom
Same arrangement of atoms: MgCe3, FeCd3, Fe3Ge, NaYb3

---

### MnTa3N6
Space group P-1 (No. 2), 20 atoms in the conventional cell
Cell: a = 4.999 Å, b = 5.415 Å, c = 7.807 Å, α = 89.67 °, β = 88.21 °, γ = 89.12 °
Ta ×2 at 0.0376 0.9379 0.7534
Ta ×2 at 0.4720 0.4191 0.7434
Ta ×1 at 0.0000 0.5000 0.5000
Ta ×1 at 0.0000 0.5000 0.0000
Mn ×1 at 0.5000 0.0000 0.5000
Mn ×1 at 0.5000 0.0000 0.0000
N ×2 at 0.8439 0.5738 0.7510
N ×2 at 0.6815 0.0816 0.7663
N ×2 at 0.1898 0.1868 0.5857
N ×2 at 0.8059 0.8133 0.0825
N ×2 at 0.3274 0.6858 0.5681
N ×2 at 0.6813 0.3121 0.0958
Volume 105.6 Å³ per formula unit, formation energy -0.760 eV/atom

---

### Tl2CuS2O6
Space group C2/m (No. 12), 22 atoms in the conventional cell
Cell: a = 9.568 Å, b = 5.161 Å, c = 7.315 Å, β = 115.23 °
Tl ×4 at 0.2967 0.0000 0.3746
Cu ×2 at 0.0000 0.5000 0.0000
S ×4 at 0.6247 0.5000 0.8964
O ×4 at 0.2739 0.5000 0.2149
O ×8 at 0.4830 0.2648 0.1874
Volume 163.4 Å³ per formula unit, formation energy -1.160 eV/atom

---

### PbBiBO4
Space group Cmce (No. 64), 56 atoms in the conventional cell
Cell: a = 10.718 Å, b = 10.440 Å, c = 7.555 Å
Bi ×8 at 0.1610 0.5000 0.0000
B ×8 at 0.2500 0.2636 0.7500
Pb ×8 at 0.0000 0.1800 0.8865
O ×16 at 0.1426 0.3300 0.7944
O ×8 at 0.0000 0.3992 0.1037
O ×8 at 0.7500 0.6331 0.7500
Volume 105.7 Å³ per formula unit, formation energy -1.755 eV/atom

---

### LaSnO3
Space group Pm-3m (No. 221), 5 atoms in the conventional cell
Cell: a = 4.140 Å
La ×1 at 0.5000 0.5000 0.5000
Sn ×1 at 0.0000 0.0000 0.0000
O ×3 at 0.0000 0.0000 0.5000
Volume 71.0 Å³ per formula unit, formation energy -2.263 eV/atom
Same arrangement of atoms: CsYbCl3, CaZrO3, InTaO3, PrHfO3

---

### TbPu
Space group P-6m2 (No. 187), 2 atoms in the conventional cell
Cell: a = 3.471 Å, c = 5.625 Å
Tb ×1 at 0.3333 0.6667 0.5000
Pu ×1 at 0.6667 0.3333 0.0000
Volume 58.7 Å³ per formula unit, formation energy 0.031 eV/atom
Same arrangement of atoms: PmSm, OsHg, TcPt, PmPr

---

### Mg14SnC
Space group P1 (No. 1), 16 atoms in the conventional cell
Cell: a = 6.247 Å, b = 7.247 Å, c = 8.065 Å, α = 94.67 °, β = 92.07 °, γ = 103.26 °
Mg ×1 at 0.1935 0.9945 0.9288
Mg ×1 at 0.5469 0.3889 0.0475
Mg ×1 at 0.6450 0.8518 0.5450
Mg ×1 at 0.6833 0.9657 0.9602
Mg ×1 at 0.7724 0.4421 0.4149
Mg ×1 at 0.0357 0.3566 0.0280
Mg ×1 at 0.9750 0.7216 0.1722
Mg ×1 at 0.8381 0.6181 0.7976
Mg ×1 at 0.4360 0.0594 0.2912
Mg ×1 at 0.4779 0.2202 0.6609
Mg ×1 at 0.3008 0.4949 0.3718
Mg ×1 at 0.3358 0.6014 0.7820
Mg ×1 at 0.9470 0.1010 0.3081
Mg ×1 at 0.9787 0.2176 0.6693
Sn ×1 at 0.1284 0.8184 0.5390
C ×1 at 0.7055 0.1480 0.4835
Volume 353.7 Å³ per formula unit, formation energy 0.066 eV/atom